Relaxed crystal structures (calculated, ±0.7 kcal/mol per atom)

### TlBa2Ca3Cu4O11
Space group Pmm2 (No. 25), 21 atoms in the conventional cell
Cell: a = 3.805 Å, b = 18.954 Å, c = 3.820 Å
Ba ×2 at 0.5000 0.6383 0.0063
Ca ×1 at 0.5000 0.0000 0.0065
Ca ×2 at 0.5000 0.8286 0.0068
Tl ×1 at 0.0000 0.5000 0.5746
Cu ×2 at 0.0000 0.7448 0.5064
Cu ×2 at 0.0000 0.9159 0.5065
O ×2 at 0.0000 0.9173 0.0066
O ×2 at 0.5000 0.9175 0.5066
O ×2 at 0.0000 0.7527 0.0064
O ×2 at 0.5000 0.7533 0.5073
O ×2 at 0.0000 0.6091 0.4921
O ×1 at 0.5000 0.5000 0.9146
Volume 275.5 Å³ per formula unit, formation energy -942 kcal/mol

### Tl4Ba4CaCu6O20
Space group Pm (No. 6), 35 atoms in the conventional cell
Cell: a = 7.278 Å, b = 3.746 Å, c = 18.236 Å, β = 96.33 °
Ba ×1 at 0.9545 0.0000 0.7192
Ba ×1 at 0.4551 0.0000 0.7269
Ba ×1 at 0.5800 0.5000 0.2685
Ba ×1 at 0.0790 0.5000 0.2703
Ca ×1 at 0.5186 0.0000 0.9284
Tl ×1 at 0.6569 0.5000 0.5610
Tl ×1 at 0.1634 0.5000 0.5606
Tl ×1 at 0.8746 0.0000 0.4338
Tl ×1 at 0.3753 0.0000 0.4325
Cu ×1 at 0.7835 0.0000 0.1401
Cu ×1 at 0.2855 0.0000 0.1444
Cu ×1 at 0.7511 0.5000 0.8420
Cu ×1 at 0.2238 0.5000 0.8442
Cu ×1 at 0.8278 0.5000 0.0191
Cu ×1 at 0.3254 0.5000 0.0294
O ×1 at 0.8060 0.5000 0.1594
O ×1 at 0.3005 0.5000 0.1616
O ×1 at 0.8448 0.0000 0.3247
O ×1 at 0.3451 0.0000 0.3234
O ×1 at 0.5475 0.0000 0.1699
O ×1 at 0.0458 0.0000 0.1706
O ×1 at 0.6291 0.5000 0.4481
O ×1 at 0.1296 0.5000 0.4478
O ×1 at 0.5635 0.5000 0.0010
O ×1 at 0.0660 0.5000 0.9981
O ×1 at 0.9797 0.5000 0.8118
O ×1 at 0.4868 0.5000 0.8401
O ×1 at 0.6836 0.5000 0.6703
O ×1 at 0.1971 0.5000 0.6699
O ×1 at 0.7269 0.0000 0.8335
O ×1 at 0.2465 0.0000 0.8348
O ×1 at 0.9066 0.0000 0.5470
O ×1 at 0.4064 0.0000 0.5456
O ×1 at 0.7965 0.0000 0.0248
O ×1 at 0.2941 0.0000 0.0219
Volume 494.1 Å³ per formula unit, formation energy -991 kcal/mol

### Tl2Ba2CaCu4O12
Space group I4/mmm (No. 139), 42 atoms in the conventional cell
Cell: a = 3.655 Å, c = 45.066 Å
Ba ×4 at 0.5000 0.5000 0.6580
Ca ×2 at 0.5000 0.5000 0.5000
Tl ×4 at 0.0000 0.0000 0.7241
Cu ×4 at 0.0000 0.0000 0.5426
Cu ×4 at 0.5000 0.5000 0.8927
O ×8 at 0.5000 0.0000 0.8844
O ×8 at 0.0000 0.5000 0.5340
O ×4 at 0.5000 0.5000 0.7303
O ×4 at 0.5000 0.5000 0.8199
Volume 301.0 Å³ per formula unit, formation energy -576 kcal/mol